# Crystal structures of Tl3Si (computed, machine-learned potential, ±0.6 kcal/mol)

A) Pm-3m, 100.5 Å³ per formula unit, energy above the lowest 1.0 kcal/mol; a = 4.649 Å
   Tl (0.500, 0.000, 0.000): 8 Tl at 3.29 Å
   Si (0.500, 0.500, 0.500): no near neighbours
B) I4/mmm, 100.7 Å³ per formula unit, energy above the lowest 0.0 kcal/mol; a = 5.238 Å, c = 7.345 Å
   Tl (0.500, 0.000, 0.750): 4 Tl at 3.20 Å, 4 Si at 3.20 Å
   Tl (0.000, 0.000, 0.500): 8 Tl at 3.20 Å
   Si (0.000, 0.000, 0.000): 8 Tl at 3.20 Å
C) Fm-3m, 100.8 Å³ per formula unit, energy above the lowest 0.0 kcal/mol; a = 7.387 Å
   Tl (0.750, 0.750, 0.250): 4 Si at 3.20 Å, 4 Tl at 3.20 Å
   Tl (0.000, 0.500, 0.000): 8 Tl at 3.20 Å
   Si (0.000, 0.000, 0.000): 8 Tl at 3.20 Å

---

# Relaxed crystal structure (±3 kJ/mol per atom)

### TlSiO3
Space group Pm-3m (No. 221), 5 atoms in the conventional cell
Cell: a = 3.633 Å
Tl ×1 at 0.5000 0.5000 0.5000
Si ×1 at 0.0000 0.0000 0.0000
O ×3 at 0.0000 0.0000 0.5000
Volume 48.0 Å³ per formula unit, formation energy -829 kJ/mol
Same arrangement of atoms: KAlH3, RbRuO3, KAsO3, BiReO3

---

# Relaxed crystal structure (±0.05 eV per atom)

### Ca2TlSn
Space group Fm-3m (No. 225), 16 atoms in the conventional cell
Cell: a = 7.656 Å
Ca ×8 at 0.2500 0.2500 0.2500; neighbours 4 Sn at 3.32 Å, 4 Tl at 3.32 Å, 6 Ca at 3.83 Å
Tl ×4 at 0.0000 0.0000 0.0000; neighbours 8 Ca at 3.32 Å
Sn ×4 at 0.5000 0.0000 0.0000; neighbours 8 Ca at 3.32 Å
Volume 112.2 Å³ per formula unit, formation energy -2.34 eV per formula unit

---

# Relaxed crystal structures (±0.03 eV per atom)

### TlBaSn2O6
Space group Imm2 (No. 44), 40 atoms in the conventional cell
Cell: a = 3.809 Å, b = 46.396 Å, c = 3.831 Å
Ba ×4 at 0.0000 0.8361 0.9933; neighbours 9 O at 2.64–3.13 Å
Tl ×4 at 0.5000 0.7742 0.4777; neighbours 6 O at 1.99–2.96 Å
Sn ×4 at 0.5000 0.9517 0.4948; neighbours 4 O at 2.01 Å, 1 Sn at 2.79 Å
Sn ×4 at 0.0000 0.6085 0.9936; neighbours 4 O at 2.05 Å, 1 Sn at 2.79 Å
O ×4 at 0.0000 0.6242 0.4936; neighbours 2 Sn at 2.05 Å, 2 Ba at 2.65 Å
O ×4 at 0.5000 0.9653 0.9947; neighbours 2 Sn at 2.02 Å
O ×4 at 0.0000 0.7688 0.0656; neighbours 5 Tl at 2.02–2.96 Å, 1 Ba at 3.13 Å
O ×4 at 0.5000 0.5342 0.9959; neighbours 2 Sn at 2.01 Å
O ×4 at 0.0000 0.8751 0.4931; neighbours 2 Sn at 2.05 Å, 2 Ba at 2.64 Å
O ×4 at 0.0000 0.6829 0.9938; neighbours 1 Tl at 1.99 Å, 4 Ba at 2.84 Å
Volume 169.2 Å³ per formula unit, formation energy -14.29 eV per formula unit

### PmTlTe2
Space group Fm-3m (No. 225), 16 atoms in the conventional cell
Cell: a = 7.783 Å
Pm ×4 at 0.0000 0.0000 0.0000; neighbours 8 Te at 3.37 Å, 6 Tl at 3.89 Å
Tl ×4 at 0.5000 0.5000 0.5000; neighbours 8 Te at 3.37 Å, 6 Pm at 3.89 Å
Te ×8 at 0.7500 0.7500 0.7500; neighbours 4 Tl at 3.37 Å, 4 Pm at 3.37 Å
Volume 117.9 Å³ per formula unit, formation energy -4.09 eV per formula unit
Same arrangement of atoms: TbAgHg2, YTmZn2, NaYbPb2, PrCdHg2

### ZnGa2Se4
Space group I-4 (No. 82), 14 atoms in the conventional cell
Cell: a = 5.511 Å, c = 10.834 Å
Zn ×2 at 0.5000 0.5000 0.5000; neighbours 4 Se at 2.46 Å
Ga ×2 at 0.0000 0.5000 0.2500; neighbours 4 Se at 2.41 Å
Ga ×2 at 0.0000 0.0000 0.5000; neighbours 4 Se at 2.41 Å
Se ×8 at 0.2603 0.7681 0.3658; neighbours 2 Ga at 2.41 Å, 1 Zn at 2.46 Å
Volume 164.5 Å³ per formula unit, formation energy -5.76 eV per formula unit
Same arrangement of atoms: ZnGa2S4, CuIn2Se4, CdGa2Se4